## Crystal structure (calculated, ±5 kJ/mol per atom)

SmYCo4Ni6
Space group Pmmm (No. 47), 12 atoms in the conventional cell
Cell: a = 3.947 Å, b = 4.908 Å, c = 8.500 Å
Sm ×1 at 0.0000 0.0000 0.0000; neighbours 6 Co at 2.84 Å, 12 Ni at 3.15 Å, 4 Sm at 3.95–4.91 Å
Y ×1 at 0.0000 0.5000 0.5000; neighbours 6 Co at 2.83 Å, 12 Ni at 3.13 Å, 2 Y at 3.95 Å
Co ×2 at 0.0000 0.0000 0.3336; neighbours 6 Ni at 2.43 Å, 3 Co at 2.83 Å, 2 Y at 2.83 Å, 1 Sm at 2.84 Å
Co ×2 at 0.0000 0.5000 0.8329; neighbours 6 Ni at 2.43 Å, 1 Y at 2.83 Å, 3 Co at 2.83 Å, 2 Sm at 2.84 Å
Ni ×1 at 0.5000 0.5000 0.0000; neighbours 4 Co at 2.43 Å, 4 Ni at 2.46 Å, 4 Sm at 3.15 Å
Ni ×1 at 0.5000 0.0000 0.5000; neighbours 4 Co at 2.43 Å, 4 Ni at 2.44 Å, 4 Y at 3.15 Å
Ni ×4 at 0.5000 0.2515 0.2520; neighbours 4 Co at 2.43 Å, 4 Ni at 2.44–2.47 Å, 2 Y at 3.13 Å, 2 Sm at 3.16 Å
Volume 164.7 Å³ per formula unit, formation energy -194 kJ/mol

## Crystal structures (±0.07 eV/atom)

Ta4CoNi
Space group I422 (No. 97), 12 atoms in the conventional cell
Cell: a = 6.141 Å, c = 4.903 Å
Ta ×8 at 0.1600 0.6600 0.7500; neighbours 2 Ni at 2.61 Å, 2 Co at 2.61 Å, 11 Ta at 2.78–3.26 Å
Co ×2 at 0.0000 0.0000 0.5000; neighbours 2 Ni at 2.45 Å, 8 Ta at 2.61 Å
Ni ×2 at 0.5000 0.5000 0.5000; neighbours 2 Co at 2.45 Å, 8 Ta at 2.61 Å
Volume 92.4 Å³ per formula unit, formation energy -0.248 eV/atom

---

TbCo2Ni3
Space group Cmmm (No. 65), 12 atoms in the conventional cell
Cell: a = 4.773 Å, b = 8.605 Å, c = 3.979 Å
Tb ×2 at 0.5000 0.5000 0.0000; neighbours 10 Ni at 2.80–3.11 Å, 8 Co at 3.16 Å, 4 Tb at 3.98–4.77 Å
Co ×4 at 0.7500 0.2500 0.5000; neighbours 2 Co at 2.39 Å, 6 Ni at 2.42–2.46 Å, 4 Tb at 3.16 Å
Ni ×2 at 0.5000 0.0000 0.5000; neighbours 4 Co at 2.46 Å, 4 Ni at 2.47 Å, 4 Tb at 3.11 Å
Ni ×4 at 0.0000 0.3308 0.0000; neighbours 4 Co at 2.42 Å, 5 Ni at 2.47–2.91 Å, 3 Tb at 2.80–2.85 Å
Volume 81.7 Å³ per formula unit, formation energy -0.216 eV/atom

---

CoNiTe2
Space group P-3m1 (No. 164), 4 atoms in the conventional cell
Cell: a = 3.939 Å, c = 5.323 Å
Co ×1 at 0.0000 0.0000 0.0000; neighbours 6 Te at 2.61 Å, 2 Ni at 2.66 Å
Ni ×1 at 0.0000 0.0000 0.5000; neighbours 6 Te at 2.66 Å, 2 Co at 2.66 Å
Te ×2 at 0.3333 0.6667 0.7581; neighbours 3 Co at 2.61 Å, 3 Ni at 2.66 Å
Volume 71.5 Å³ per formula unit, formation energy -0.228 eV/atom

---

CoNiTe4
Space group P2_1/c (No. 14), 12 atoms in the conventional cell
Cell: a = 6.327 Å, b = 6.316 Å, c = 6.313 Å, β = 90.56 °
Co ×2 at 0.5000 0.0000 0.0000; neighbours 6 Te at 2.57–2.59 Å
Ni ×2 at 0.0000 0.0000 0.5000; neighbours 6 Te at 2.62–2.65 Å
Te ×4 at 0.1353 0.3703 0.3709; neighbours 1 Co at 2.57 Å, 2 Ni at 2.62 Å, 1 Te at 2.89 Å
Te ×4 at 0.3716 0.6346 0.8642; neighbours 2 Co at 2.59 Å, 1 Ni at 2.65 Å, 1 Te at 2.90 Å
Volume 126.1 Å³ per formula unit, formation energy -0.267 eV/atom

---

ThCo2Ni3
Space group Cmmm (No. 65), 12 atoms in the conventional cell
Cell: a = 4.822 Å, b = 8.702 Å, c = 4.015 Å
Th ×2 at 0.0000 0.0000 0.5000; neighbours 10 Ni at 2.82–3.14 Å, 8 Co at 3.20 Å, 8 Th at 4.02–4.97 Å
Co ×4 at 0.7500 0.2500 0.0000; neighbours 2 Co at 2.41 Å, 6 Ni at 2.45–2.49 Å, 4 Th at 3.20 Å
Ni ×2 at 0.0000 0.5000 0.0000; neighbours 4 Ni at 2.49 Å, 4 Co at 2.49 Å, 4 Th at 3.14 Å
Ni ×4 at 0.0000 0.3314 0.5000; neighbours 4 Co at 2.45 Å, 5 Ni at 2.49–2.93 Å, 3 Th at 2.82–2.88 Å
Volume 84.2 Å³ per formula unit, formation energy -0.292 eV/atom

---

Ti2CoNi
Space group P4/mmm (No. 123), 4 atoms in the conventional cell
Cell: a = 2.988 Å, c = 6.012 Å
Ti ×2 at 0.0000 0.0000 0.2481; neighbours 4 Co at 2.59 Å, 4 Ni at 2.60 Å, 6 Ti at 2.98–3.03 Å
Co ×1 at 0.5000 0.5000 0.0000; neighbours 8 Ti at 2.59 Å, 4 Co at 2.99 Å, 2 Ni at 3.01 Å
Ni ×1 at 0.5000 0.5000 0.5000; neighbours 8 Ti at 2.60 Å, 4 Ni at 2.99 Å, 2 Co at 3.01 Å
Volume 53.7 Å³ per formula unit, formation energy -0.353 eV/atom

---

TiCoNi2
Space group Amm2 (No. 38), 32 atoms in the conventional cell
Cell: a = 8.273 Å, b = 5.076 Å, c = 8.849 Å
Ti ×2 at 0.0000 0.0000 0.3344; neighbours 6 Ni at 2.54 Å, 6 Co at 2.54 Å, 6 Ti at 3.57–3.59 Å
Ti ×2 at 0.5000 0.5000 0.1646; neighbours 10 Ni at 2.53–2.56 Å, 2 Co at 2.54 Å, 6 Ti at 3.60–3.64 Å
Ti ×4 at 0.7538 0.0000 0.0003; neighbours 8 Ni at 2.54–2.59 Å, 4 Co at 2.54–2.59 Å, 6 Ti at 3.57–3.64 Å
Co ×2 at 0.0000 0.5000 0.3280; neighbours 4 Co at 2.44–2.66 Å, 4 Ni at 2.53 Å, 4 Ti at 2.54 Å
Co ×4 at 0.0000 0.7387 0.0883; neighbours 4 Co at 2.42–2.66 Å, 4 Ni at 2.52 Å, 4 Ti at 2.55 Å
Co ×2 at 0.5000 0.0000 0.1723; neighbours 8 Ni at 2.45–2.65 Å, 4 Ti at 2.54–2.59 Å
Ni ×4 at 0.5000 0.7580 0.4125; neighbours 2 Co at 2.45–2.65 Å, 6 Ni at 2.46–2.62 Å, 4 Ti at 2.55–2.59 Å
Ni ×8 at 0.7495 0.7505 0.2499; neighbours 5 Ni at 2.52–2.55 Å, 3 Co at 2.52 Å, 4 Ti at 2.54–2.56 Å
Ni ×4 at 0.7494 0.0000 0.4997; neighbours 6 Ni at 2.52–2.55 Å, 2 Co at 2.53 Å, 4 Ti at 2.53 Å
Volume 46.4 Å³ per formula unit, formation energy -0.363 eV/atom

---

Ti2CoNi
Space group Imm2 (No. 44), 48 atoms in the conventional cell
Cell: a = 7.730 Å, b = 7.743 Å, c = 10.936 Å
Ti ×2 at 0.0000 0.0000 0.9292; neighbours 2 Ni at 2.56 Å, 4 Co at 2.73–2.75 Å, 8 Ti at 2.84–3.04 Å
Ti ×2 at 0.0000 0.0000 0.3241; neighbours 4 Ni at 2.55–2.70 Å, 2 Co at 2.74 Å, 8 Ti at 2.87–3.07 Å
Ti ×8 at 0.6977 0.3025 0.6251; neighbours 3 Ni at 2.55–2.71 Å, 3 Co at 2.72–2.74 Å, 8 Ti at 2.84–3.07 Å
Ti ×2 at 0.5000 0.0000 0.0718; neighbours 4 Ni at 2.57–2.73 Å, 2 Co at 2.75 Å, 8 Ti at 2.85–3.05 Å
Ti ×2 at 0.5000 0.0000 0.6793; neighbours 4 Co at 2.57–2.74 Å, 2 Ni at 2.73 Å, 8 Ti at 2.86–3.02 Å
Ti ×8 at 0.8020 0.6945 0.3733; neighbours 3 Co at 2.54–2.77 Å, 3 Ni at 2.59–2.73 Å, 8 Ti at 2.84–3.06 Å
Co ×4 at 0.2508 0.0000 0.5006; neighbours 1 Co at 2.38 Å, 5 Ni at 2.38 Å, 6 Ti at 2.74–2.77 Å
Co ×4 at 0.5000 0.2493 0.2505; neighbours 4 Ni at 2.38 Å, 2 Co at 2.39 Å, 6 Ti at 2.73–2.75 Å
Co ×4 at 0.8297 0.0000 0.7107; neighbours 4 Co at 2.38–2.63 Å, 6 Ti at 2.54–2.73 Å, 2 Ni at 2.65 Å
Ni ×4 at 0.0000 0.1716 0.5392; neighbours 5 Co at 2.39–2.65 Å, 6 Ti at 2.57–2.71 Å, 1 Ni at 2.66 Å
Ni ×4 at 0.6740 0.0000 0.2885; neighbours 3 Co at 2.39 Å, 6 Ti at 2.55–2.73 Å, 3 Ni at 2.68 Å
Ni ×4 at 0.5000 0.8276 0.4615; neighbours 3 Co at 2.38 Å, 6 Ti at 2.56–2.73 Å, 3 Ni at 2.67 Å
Volume 54.5 Å³ per formula unit, formation energy -0.274 eV/atom